# Relaxed crystal structure (calculated, from a machine-learned potential, ±5 kJ/mol per atom)

### MgNi4NdH4
Space group Pmn2_1 (No. 31), 20 atoms in the conventional cell
Cell: a = 5.033 Å, b = 5.414 Å, c = 7.333 Å
Nd ×2; neighbours 7 H at 2.33–2.52 Å
Mg ×2; neighbours 3 H at 2.13–2.15 Å
Ni ×2; neighbours 3 H at 1.64–1.70 Å
Ni ×2; neighbours 2 H at 1.62–1.64 Å
Ni ×4; neighbours 2 H at 1.63–1.68 Å
H ×4; neighbours 2 Ni at 1.64–1.68 Å, 1 Mg at 2.15 Å, 2 Nd at 2.47 Å
H ×2; neighbours 2 Ni at 1.62–1.70 Å, 1 Mg at 2.13 Å, 2 Nd at 2.52 Å
H ×2; neighbours 3 Ni at 1.63 Å, 1 Nd at 2.33 Å
Volume 99.9 Å³ per formula unit, formation energy -283 kJ/mol